# Mixtures of solids and their lowest-energy products at 0 K (computed)

3 CoO + 2 Pm = 3 Co + Pm2O3   −1137 ± 15 kJ/mol
DyI3 + AsI3: no products of lower energy found
YbF3 + Pd: no products of lower energy found
3 EuBr3 + Lu = 3 EuBr2 + LuBr3   −665 ± 20 kJ/mol